Crystal structure (calculated, machine-learned potential, ±0.05 eV/atom)

Dy2Ni2In
Space group P4/mbm (No. 127), 10 atoms in the conventional cell
Cell: a = 7.335 Å, c = 3.624 Å
Dy ×4 at 0.6742 0.1742 0.5000; neighbours 6 Ni at 2.79–2.85 Å, 4 In at 3.26 Å, 7 Dy at 3.61–3.83 Å
In ×2 at 0.0000 0.0000 0.0000; neighbours 4 Ni at 2.92 Å, 8 Dy at 3.26 Å
Ni ×4 at 0.1216 0.6216 0.0000; neighbours 1 Ni at 2.52 Å, 6 Dy at 2.79–2.85 Å, 2 In at 2.92 Å
Volume 97.5 Å³ per formula unit, formation energy -0.561 eV/atom